## Relaxed crystal structures (calculated, ±0.03 eV/atom)

PdSCl
Space group P2_1/c (No. 14), 48 atoms in the conventional cell
Cell: a = 8.753 Å, b = 9.038 Å, c = 15.941 Å, β = 121.15 °
Pd ×4 at 0.4557 0.1907 0.4828; neighbours 2 S at 2.27 Å, 2 Cl at 2.34–2.36 Å
Pd ×4 at 0.4157 0.1006 0.8126; neighbours 2 S at 2.27 Å, 2 Cl at 2.35 Å
Pd ×4 at 0.1780 0.8773 0.8546; neighbours 2 S at 2.27 Å, 2 Cl at 2.34 Å
Pd ×4 at 0.7790 0.9156 0.9750; neighbours 2 S at 2.27 Å, 2 Cl at 2.35 Å
S ×4 at 0.0709 0.3957 0.3590; neighbours 1 S at 2.10 Å, 2 Pd at 2.27 Å
S ×4 at 0.1550 0.6597 0.4885; neighbours 1 S at 2.10 Å, 2 Pd at 2.27 Å
S ×4 at 0.2254 0.2497 0.3302; neighbours 1 S at 2.10 Å, 2 Pd at 2.27 Å
S ×4 at 0.3841 0.7764 0.5910; neighbours 1 S at 2.10 Å, 2 Pd at 2.27 Å
Cl ×4 at 0.8169 0.0638 0.2878; neighbours 2 Pd at 2.35 Å
Cl ×4 at 0.6364 0.9608 0.8058; neighbours 2 Pd at 2.35 Å
Cl ×4 at 0.2661 0.3415 0.0456; neighbours 2 Pd at 2.35 Å
Cl ×4 at 0.2890 0.6378 0.8652; neighbours 2 Pd at 2.34 Å
Volume 67.5 Å³ per formula unit, formation energy -0.475 eV/atom

---

Tl3PdCl5
Space group Pbca (No. 61), 72 atoms in the conventional cell
Cell: a = 7.433 Å, b = 15.952 Å, c = 16.400 Å
Tl ×8 at 0.8703 0.0655 0.1966; neighbours 8 Cl at 2.99–3.54 Å
Tl ×8 at 0.1100 0.4020 0.0836; neighbours 8 Cl at 3.15–3.42 Å
Tl ×8 at 0.6004 0.2972 0.1486; neighbours 8 Cl at 3.05–3.48 Å
Pd ×8 at 0.1902 0.1423 0.0704; neighbours 4 Cl at 2.29–2.31 Å
Cl ×8 at 0.3727 0.4281 0.2397; neighbours 6 Tl at 2.99–3.44 Å
Cl ×8 at 0.9210 0.1989 0.0266; neighbours 1 Pd at 2.31 Å, 4 Tl at 3.17–3.53 Å
Cl ×8 at 0.6997 0.4492 0.0382; neighbours 1 Pd at 2.30 Å, 4 Tl at 3.11–3.41 Å
Cl ×8 at 0.1839 0.2278 0.1824; neighbours 1 Pd at 2.29 Å, 5 Tl at 3.05–3.54 Å
Cl ×8 at 0.4663 0.0939 0.1134; neighbours 1 Pd at 2.30 Å, 5 Tl at 3.15–3.44 Å
Volume 243.1 Å³ per formula unit, formation energy -0.942 eV/atom

---

PrCl3
Space group P6_3/m (No. 176), 8 atoms in the conventional cell
Cell: a = 7.366 Å, c = 4.244 Å
Pr ×2 at 0.6667 0.3333 0.7500; neighbours 9 Cl at 2.88–2.91 Å
Cl ×6 at 0.6128 0.6991 0.7500; neighbours 3 Pr at 2.88–2.91 Å
Volume 99.7 Å³ per formula unit, formation energy -2.698 eV/atom

---

Pr5Cl12
Space group P3 (No. 143), 51 atoms in the conventional cell
Cell: a = 7.633 Å, c = 25.672 Å
Pr ×1 at 0.0000 0.0000 0.8022; neighbours 9 Cl at 2.81–3.04 Å
Pr ×1 at 0.0000 0.0000 0.9613; neighbours 9 Cl at 2.85–3.02 Å
Pr ×1 at 0.0000 0.0000 0.1213; neighbours 9 Cl at 2.87–2.98 Å
Pr ×1 at 0.0000 0.0000 0.2842; neighbours 9 Cl at 2.96–2.99 Å
Pr ×1 at 0.0000 0.0000 0.4507; neighbours 9 Cl at 3.01–3.10 Å
Pr ×1 at 0.6667 0.3333 0.2849; neighbours 9 Cl at 2.87–3.33 Å
Pr ×1 at 0.0000 0.0000 0.6288; neighbours 9 Cl at 2.98–3.10 Å
Pr ×1 at 0.6667 0.3333 0.5024; neighbours 6 Cl at 2.91–2.93 Å
Pr ×1 at 0.6667 0.3333 0.7160; neighbours 9 Cl at 2.87–3.31 Å
Pr ×1 at 0.3333 0.6667 0.8787; neighbours 9 Cl at 2.87–2.98 Å
Pr ×1 at 0.3333 0.6667 0.0387; neighbours 9 Cl at 2.85–3.02 Å
Pr ×1 at 0.3333 0.6667 0.1978; neighbours 9 Cl at 2.81–3.04 Å
Pr ×1 at 0.3333 0.6667 0.3715; neighbours 9 Cl at 2.99–3.10 Å
Pr ×1 at 0.3333 0.6667 0.5488; neighbours 9 Cl at 2.99–3.11 Å
Pr ×1 at 0.3333 0.6667 0.7154; neighbours 9 Cl at 2.96–3.00 Å
Cl ×3 at 0.9773 0.2488 0.8793; neighbours 3 Pr at 2.81–2.98 Å
Cl ×3 at 0.9701 0.2446 0.0408; neighbours 3 Pr at 2.85–3.02 Å
Cl ×3 at 0.9547 0.2515 0.2023; neighbours 4 Pr at 2.97–3.33 Å
Cl ×3 at 0.9404 0.2497 0.3642; neighbours 4 Pr at 2.99–3.20 Å
Cl ×3 at 0.9739 0.2491 0.5428; neighbours 4 Pr at 2.91–3.10 Å
Cl ×3 at 0.9903 0.2455 0.7186; neighbours 4 Pr at 2.87–3.00 Å
Cl ×3 at 0.0362 0.6214 0.7976; neighbours 4 Pr at 2.97–3.31 Å
Cl ×3 at 0.0588 0.6367 0.9592; neighbours 3 Pr at 2.85–3.02 Å
Cl ×3 at 0.0617 0.6438 0.1206; neighbours 3 Pr at 2.81–2.98 Å
Cl ×3 at 0.0780 0.6569 0.2812; neighbours 4 Pr at 2.87–3.00 Å
Cl ×3 at 0.0536 0.6362 0.4572; neighbours 4 Pr at 2.93–3.11 Å
Cl ×3 at 0.0219 0.6055 0.6352; neighbours 4 Pr at 3.00–3.22 Å
Volume 431.8 Å³ per formula unit, formation energy -2.517 eV/atom